Crystal structures (computed, ±0.03 eV/atom)

Na3Ca3Zr2Si4O15F3
Space group P-1 (No. 2), 60 atoms in the conventional cell
Cell: a = 8.655 Å, b = 9.870 Å, c = 11.389 Å, α = 68.60 °, β = 75.78 °, γ = 87.92 °
Na ×2 at 0.9704 0.1749 0.5655; neighbours 4 O at 2.28–3.05 Å, 2 F at 2.36–2.58 Å
Na ×2 at 0.9122 0.3634 0.2881; neighbours 4 O at 2.21–2.58 Å, 1 F at 2.47 Å
Na ×2 at 0.4864 0.3854 0.8290; neighbours 2 F at 2.21–2.85 Å, 4 O at 2.24–2.88 Å
Ca ×2 at 0.8222 0.5226 0.5599; neighbours 6 O at 2.24–2.88 Å
Ca ×2 at 0.8038 0.9704 0.0894; neighbours 6 O at 2.24–2.78 Å, 1 F at 2.36 Å
Ca ×2 at 0.5821 0.0380 0.3450; neighbours 5 O at 2.19–2.49 Å
Zr ×2 at 0.6110 0.0512 0.8506; neighbours 6 O at 2.00–2.26 Å
Zr ×2 at 0.5524 0.3141 0.5315; neighbours 7 O at 1.92–2.78 Å
Si ×2 at 0.1923 0.1455 0.3304; neighbours 2 O at 1.59–1.62 Å, 1 F at 1.65 Å, 1 Si at 2.35 Å
Si ×2 at 0.0748 0.3389 0.9387; neighbours 3 O at 1.62–1.86 Å, 2 F at 1.66–1.68 Å, 1 Si at 2.52 Å
Si ×2 at 0.9666 0.8876 0.7987; neighbours 3 O at 1.61–1.66 Å, 1 Si at 2.35 Å
Si ×2 at 0.0863 0.6996 0.2043; neighbours 4 O at 1.60–1.68 Å, 1 Si at 2.52 Å
O ×2 at 0.8408 0.9778 0.8711; neighbours 1 Si at 1.64 Å, 1 Zr at 2.13 Å, 1 Ca at 2.40 Å
O ×2 at 0.0471 0.5699 0.1518; neighbours 2 Si at 1.67 Å, 1 Na at 2.21 Å
O ×2 at 0.9742 0.7207 0.9040; neighbours 2 Si at 1.62–1.66 Å, 1 Na at 2.58 Å
O ×2 at 0.8403 0.7135 0.6329; neighbours 1 Si at 1.59 Å, 1 Ca at 2.34 Å, 2 Na at 2.35–2.51 Å
O ×2 at 0.8547 0.0387 0.2491; neighbours 1 Si at 1.61 Å, 2 Ca at 2.30–2.34 Å, 1 Na at 3.05 Å
O ×2 at 0.0175 0.3508 0.6467; neighbours 1 Si at 1.61 Å, 2 Ca at 2.32–2.47 Å, 1 Na at 2.33 Å
O ×2 at 0.9881 0.1845 0.9151; neighbours 2 Si at 1.68–1.86 Å, 2 Ca at 2.32–2.56 Å
O ×2 at 0.7810 0.3303 0.5005; neighbours 1 Zr at 1.92 Å, 2 Na at 2.28–2.31 Å, 1 Ca at 2.30 Å
O ×2 at 0.6401 0.8972 0.7454; neighbours 1 Si at 1.62 Å, 1 Zr at 2.23 Å, 1 Ca at 2.36 Å
O ×2 at 0.5122 0.1586 0.4759; neighbours 1 Zr at 1.93 Å, 2 Ca at 2.19–2.24 Å
O ×2 at 0.7317 0.2715 0.7980; neighbours 1 Si at 1.60 Å, 1 Zr at 2.26 Å, 1 Na at 2.38 Å, 1 Ca at 2.88 Å
O ×2 at 0.5218 0.8411 0.2724; neighbours 2 Zr at 2.01–2.15 Å, 2 Ca at 2.49–2.78 Å, 1 Na at 2.88 Å
O ×2 at 0.4123 0.4601 0.6238; neighbours 1 O at 1.50 Å, 2 Zr at 2.24–2.26 Å, 1 Na at 2.42 Å
O ×2 at 0.5579 0.5401 0.6209; neighbours 1 O at 1.50 Å, 2 Zr at 2.21–2.78 Å, 1 Ca at 2.24 Å, 1 Na at 2.24 Å
O ×2 at 0.5852 0.0725 0.0319; neighbours 2 Zr at 2.00–2.11 Å, 1 Ca at 2.24 Å
F ×2 at 0.8447 0.9921 0.5279; neighbours 1 Si at 1.65 Å, 2 Na at 2.36–2.58 Å
F ×2 at 0.8179 0.5100 0.0943; neighbours 1 Si at 1.66 Å, 2 Na at 2.47–2.85 Å
F ×2 at 0.7506 0.7317 0.1035; neighbours 1 Si at 1.68 Å, 1 Na at 2.21 Å, 1 Ca at 2.36 Å
Volume 438.3 Å³ per formula unit, formation energy -2.929 eV/atom

Ca3Nb4O12F2
Space group C2 (No. 5), 42 atoms in the conventional cell
Cell: a = 12.546 Å, b = 7.418 Å, c = 7.291 Å, β = 123.72 °
Ca ×4 at 0.7573 0.7521 0.0134; neighbours 2 F at 2.20 Å, 6 O at 2.54–2.73 Å
Ca ×2 at 0.0000 0.4917 0.5000; neighbours 2 F at 2.21 Å, 6 O at 2.56–2.65 Å
Nb ×2 at 0.0000 0.9891 0.5000; neighbours 6 O at 1.94–1.99 Å
Nb ×4 at 0.7454 0.2644 0.4762; neighbours 6 O at 1.85–2.14 Å
Nb ×2 at 0.0000 0.0294 0.0000; neighbours 6 O at 1.85–2.14 Å
O ×4 at 0.1307 0.1878 0.1844; neighbours 2 Nb at 1.85–2.14 Å, 1 Ca at 2.55 Å
O ×4 at 0.1239 0.7996 0.5713; neighbours 2 Nb at 1.94–2.01 Å, 2 Ca at 2.55–2.65 Å
O ×4 at 0.1291 0.8130 0.1799; neighbours 2 Nb at 1.85–2.14 Å, 1 Ca at 2.54 Å
O ×4 at 0.1227 0.1894 0.5701; neighbours 2 Nb at 1.94–1.99 Å, 2 Ca at 2.61–2.73 Å
O ×4 at 0.4299 0.4956 0.1829; neighbours 2 Nb at 1.97 Å, 2 Ca at 2.55–2.73 Å
O ×4 at 0.8146 0.4979 0.5531; neighbours 2 Nb at 1.88–2.08 Å, 1 Ca at 2.56 Å
F ×4 at 0.8611 0.4950 0.1393; neighbours 3 Ca at 2.20 Å
Volume 282.2 Å³ per formula unit, formation energy -3.232 eV/atom

Ca3Nb4O12F2
Space group P1 (No. 1), 84 atoms in the conventional cell
Cell: a = 10.397 Å, b = 10.406 Å, c = 10.415 Å, α = 89.95 °, β = 89.92 °, γ = 89.99 °
Ca: neighbours 2 F at 2.21 Å, 6 O at 2.43–2.78 Å
Nb: neighbours 6 O at 1.86–2.12 Å
O: neighbours 2 Nb at 1.86–2.12 Å, 1 to 2 Ca at 2.43–2.78 Å
F: neighbours 3 Ca at 2.21 Å
Volume 281.7 Å³ per formula unit, formation energy -3.246 eV/atom

Ca7NbSi4O17F
Space group Pc (No. 7), 60 atoms in the conventional cell
Cell: a = 7.362 Å, b = 10.410 Å, c = 10.794 Å, β = 109.69 °
Ca ×2 at 0.4821 0.1480 0.9319; neighbours 7 O at 2.31–2.62 Å
Ca ×2 at 0.9737 0.1678 0.9184; neighbours 6 O at 2.27–2.42 Å
Ca ×2 at 0.6869 0.8805 0.8089; neighbours 7 O at 2.29–2.93 Å, 1 F at 2.37 Å
Ca ×2 at 0.1742 0.8707 0.8305; neighbours 6 O at 2.25–2.66 Å, 1 F at 2.37 Å
Ca ×2 at 0.3575 0.6348 0.6578; neighbours 1 F at 2.30 Å, 7 O at 2.30–3.06 Å
Ca ×2 at 0.5518 0.3357 0.5734; neighbours 6 O at 2.30–2.78 Å, 1 F at 2.41 Å
Ca ×2 at 0.0405 0.3467 0.5617; neighbours 6 O at 2.28–2.50 Å
Nb ×2 at 0.8616 0.6396 0.6826; neighbours 6 O at 1.86–2.24 Å
Si ×2 at 0.6557 0.5677 0.3602; neighbours 4 O at 1.60–1.66 Å
Si ×2 at 0.2379 0.5542 0.3768; neighbours 4 O at 1.60–1.65 Å
Si ×2 at 0.3528 0.0537 0.6166; neighbours 4 O at 1.60–1.66 Å
Si ×2 at 0.7910 0.0579 0.6071; neighbours 4 O at 1.60–1.65 Å
O ×2 at 0.7801 0.5124 0.5047; neighbours 1 Si at 1.63 Å, 1 Nb at 2.24 Å, 2 Ca at 2.50–2.76 Å
O ×2 at 0.2688 0.4693 0.5079; neighbours 1 Si at 1.62 Å, 3 Ca at 2.30–2.40 Å
O ×2 at 0.6821 0.4950 0.2340; neighbours 1 Si at 1.63 Å, 1 Nb at 2.12 Å, 2 Ca at 2.43–2.62 Å
O ×2 at 0.0631 0.5128 0.2460; neighbours 1 Si at 1.62 Å, 1 Nb at 2.12 Å, 2 Ca at 2.43–3.06 Å
O ×2 at 0.6723 0.7192 0.3411; neighbours 1 Si at 1.60 Å, 3 Ca at 2.40–2.78 Å
O ×2 at 0.2333 0.7025 0.4152; neighbours 1 Si at 1.60 Å, 3 Ca at 2.35–2.56 Å
O ×2 at 0.3720 0.0024 0.7610; neighbours 1 Si at 1.61 Å, 3 Ca at 2.30–2.54 Å
O ×2 at 0.9249 0.0064 0.7483; neighbours 1 Si at 1.60 Å, 3 Ca at 2.25–2.45 Å
O ×2 at 0.2313 0.9653 0.4953; neighbours 1 Si at 1.60 Å, 3 Ca at 2.27–2.47 Å
O ×2 at 0.7837 0.9760 0.4788; neighbours 1 Si at 1.61 Å, 3 Ca at 2.29–2.47 Å
O ×2 at 0.2968 0.2023 0.5816; neighbours 1 Si at 1.61 Å, 3 Ca at 2.36–2.66 Å
O ×2 at 0.8117 0.2088 0.5826; neighbours 1 Si at 1.61 Å, 3 Ca at 2.28–2.93 Å
O ×2 at 0.0450 0.7283 0.6302; neighbours 1 Nb at 1.87 Å, 3 Ca at 2.42–2.53 Å
O ×2 at 0.6311 0.7365 0.6230; neighbours 1 Nb at 1.89 Å, 3 Ca at 2.32–2.43 Å
O ×2 at 0.9358 0.7203 0.8456; neighbours 1 Nb at 1.86 Å, 3 Ca at 2.30–2.41 Å
O ×2 at 0.4274 0.5264 0.3319; neighbours 2 Si at 1.65 Å, 1 Ca at 2.44 Å
O ×2 at 0.5742 0.0299 0.6148; neighbours 2 Si at 1.65 Å, 2 Ca at 2.51–2.62 Å
F ×2 at 0.4535 0.7476 0.8519; neighbours 4 Ca at 2.30–2.41 Å
Volume 389.4 Å³ per formula unit, formation energy -3.444 eV/atom

Ca3NdF9
Space group R3m (No. 160), 78 atoms in the conventional cell
Cell: a = 3.870 Å, c = 78.205 Å
Ca ×3 at 0.0000 0.0000 0.9908; neighbours 8 F at 2.36–2.39 Å
Ca ×3 at 0.3333 0.6667 0.0309; neighbours 7 F at 2.33–2.38 Å
Ca ×3 at 0.6667 0.3333 0.0706; neighbours 7 F at 2.29–2.37 Å
Ca ×3 at 0.0000 0.0000 0.1113; neighbours 8 F at 2.35–2.39 Å
Ca ×3 at 0.3333 0.6667 0.1512; neighbours 7 F at 2.24–2.41 Å
Ca ×3 at 0.3333 0.6667 0.2830; neighbours 10 F at 2.36–2.99 Å
Nd ×3 at 0.6667 0.3333 0.1949; neighbours 11 F at 2.24–2.56 Å
Nd ×3 at 0.0000 0.0000 0.2422; neighbours 10 F at 2.26–2.55 Å
F ×3 at 0.0000 0.0000 0.0215; neighbours 4 Ca at 2.35–2.39 Å
F ×3 at 0.6667 0.3333 0.0413; neighbours 4 Ca at 2.29–2.38 Å
F ×3 at 0.3333 0.6667 0.0607; neighbours 4 Ca at 2.33–2.37 Å
F ×3 at 0.3333 0.6667 0.1019; neighbours 3 Ca at 2.35 Å
F ×3 at 0.0000 0.0000 0.0808; neighbours 4 Ca at 2.37–2.39 Å
F ×3 at 0.6667 0.3333 0.1627; neighbours 3 Ca at 2.41 Å, 1 Nd at 2.51 Å
F ×3 at 0.6667 0.3333 0.1215; neighbours 3 Ca at 2.37 Å
F ×3 at 0.0000 0.0000 0.1419; neighbours 4 Ca at 2.35–2.39 Å
F ×3 at 0.0000 0.0000 0.1960; neighbours 3 Nd at 2.24 Å
F ×3 at 0.3333 0.6667 0.1798; neighbours 1 Ca at 2.24 Å, 3 Nd at 2.52 Å
F ×3 at 0.3333 0.6667 0.2465; neighbours 3 Nd at 2.26 Å, 1 Ca at 2.85 Å
F ×3 at 0.3333 0.6667 0.2109; neighbours 3 Nd at 2.56 Å
F ×3 at 0.6667 0.3333 0.2938; neighbours 4 Ca at 2.38 Å
F ×3 at 0.6667 0.3333 0.2265; neighbours 4 Nd at 2.47–2.55 Å
F ×3 at 0.6667 0.3333 0.2575; neighbours 3 Nd at 2.54 Å, 3 Ca at 2.99 Å
F ×3 at 0.0000 0.0000 0.2731; neighbours 3 Ca at 2.36 Å, 1 Nd at 2.41 Å
F ×3 at 0.0000 0.0000 0.3146; neighbours 3 Ca at 2.36 Å
F ×3 at 0.6667 0.3333 0.0010; neighbours 3 Ca at 2.37 Å
Volume 169.1 Å³ per formula unit, formation energy -4.175 eV/atom

Ca2NdF7
Space group P3m1 (No. 156), 30 atoms in the conventional cell
Cell: a = 3.884 Å, c = 29.923 Å
Ca ×1 at 0.6667 0.3333 0.0181; neighbours 8 F at 2.35–2.39 Å
Ca ×1 at 0.0000 0.0000 0.1248; neighbours 7 F at 2.29–2.39 Å
Ca ×1 at 0.3333 0.6667 0.2284; neighbours 8 F at 2.28–2.38 Å
Ca ×1 at 0.6667 0.3333 0.3321; neighbours 7 F at 2.35–2.39 Å
Ca ×1 at 0.0000 0.0000 0.4356; neighbours 8 F at 2.35–2.39 Å
Ca ×1 at 0.3333 0.6667 0.9134; neighbours 7 F at 2.36–3.00 Å
Nd ×1 at 0.3333 0.6667 0.5578; neighbours 10 F at 2.25–2.58 Å
Nd ×1 at 0.0000 0.0000 0.8048; neighbours 10 F at 2.26–2.58 Å
Nd ×1 at 0.6667 0.3333 0.6817; neighbours 10 F at 2.25–2.59 Å
F ×1 at 0.6667 0.3333 0.0974; neighbours 4 Ca at 2.37 Å
F ×1 at 0.3333 0.6667 0.1497; neighbours 4 Ca at 2.35 Å
F ×1 at 0.0000 0.0000 0.2013; neighbours 4 Ca at 2.29–2.38 Å
F ×1 at 0.6667 0.3333 0.2531; neighbours 4 Ca at 2.36 Å
F ×1 at 0.3333 0.6667 0.4083; neighbours 3 Ca at 2.39 Å
F ×1 at 0.3333 0.6667 0.3046; neighbours 4 Ca at 2.28–2.39 Å
F ×1 at 0.0000 0.0000 0.3557; neighbours 4 Ca at 2.35–2.39 Å
F ×1 at 0.6667 0.3333 0.5617; neighbours 3 Nd at 2.25 Å
F ×1 at 0.6667 0.3333 0.4596; neighbours 3 Ca at 2.35 Å
F ×1 at 0.0000 0.0000 0.5152; neighbours 1 Ca at 2.38 Å, 3 Nd at 2.58 Å
F ×1 at 0.0000 0.0000 0.6887; neighbours 3 Nd at 2.25 Å
F ×1 at 0.0000 0.0000 0.5972; neighbours 3 Nd at 2.53 Å
F ×1 at 0.3333 0.6667 0.6387; neighbours 4 Nd at 2.42–2.59 Å
F ×1 at 0.3333 0.6667 0.8132; neighbours 3 Nd at 2.26 Å, 1 Ca at 3.00 Å
F ×1 at 0.3333 0.6667 0.7207; neighbours 3 Nd at 2.53 Å
F ×1 at 0.6667 0.3333 0.7620; neighbours 4 Nd at 2.40–2.58 Å
F ×1 at 0.6667 0.3333 0.9385; neighbours 4 Ca at 2.36–2.38 Å
F ×1 at 0.6667 0.3333 0.8433; neighbours 3 Nd at 2.52 Å
F ×1 at 0.0000 0.0000 0.8849; neighbours 1 Nd at 2.40 Å, 3 Ca at 2.40 Å
F ×1 at 0.0000 0.0000 0.9906; neighbours 3 Ca at 2.39 Å
F ×1 at 0.3333 0.6667 0.0416; neighbours 3 Ca at 2.35 Å
Volume 130.3 Å³ per formula unit, formation energy -4.176 eV/atom

Ca18Nd2Si3P9O48F3
Space group Pm (No. 6), 83 atoms in the conventional cell
Cell: a = 9.365 Å, b = 13.758 Å, c = 9.412 Å, β = 119.78 °
Ca ×2 at 0.9984 0.7504 0.2439; neighbours 6 O at 2.29–2.76 Å, 1 F at 2.29 Å
Ca ×2 at 0.2439 0.7501 0.0030; neighbours 6 O at 2.29–2.86 Å, 1 F at 2.30 Å
Ca ×2 at 0.6603 0.8754 0.3245; neighbours 9 O at 2.34–3.06 Å
Ca ×2 at 0.6636 0.3756 0.3297; neighbours 9 O at 2.41–3.00 Å
Ca ×1 at 0.2735 0.0000 0.2749; neighbours 6 O at 2.30–2.61 Å
Ca ×2 at 0.7572 0.7498 0.7518; neighbours 1 F at 2.29 Å, 6 O at 2.32–2.73 Å
Ca ×2 at 0.3278 0.6221 0.6687; neighbours 9 O at 2.33–2.88 Å
Ca ×2 at 0.3297 0.1249 0.6674; neighbours 9 O at 2.35–2.78 Å
Ca ×1 at 0.7154 0.0000 0.9904; neighbours 6 O at 2.21–2.56 Å
Ca ×1 at 0.0072 0.5000 0.7404; neighbours 6 O at 2.31–2.56 Å, 1 F at 2.34 Å
Ca ×1 at 0.0173 0.0000 0.7330; neighbours 6 O at 2.28–2.50 Å
Nd ×1 at 0.2378 0.5000 0.2472; neighbours 1 F at 2.35 Å, 8 O at 2.38–3.17 Å
Nd ×1 at 0.7507 0.5000 0.9948; neighbours 8 O at 2.31–3.32 Å, 1 F at 2.39 Å
Si ×1 at 0.3941 0.5000 0.0296; neighbours 4 O at 1.61–1.64 Å
Si ×1 at 0.3823 0.0000 0.0273; neighbours 4 O at 1.63 Å
Si ×1 at 0.9750 0.5000 0.3628; neighbours 4 O at 1.61–1.64 Å
P ×1 at 0.9712 0.0000 0.3543; neighbours 4 O at 1.53 Å
P ×2 at 0.3757 0.7516 0.4076; neighbours 4 O at 1.52–1.54 Å
P ×1 at 0.6356 0.5000 0.6088; neighbours 4 O at 1.53–1.54 Å
P ×1 at 0.6486 0.0000 0.6205; neighbours 4 O at 1.53 Å
P ×2 at 0.0265 0.7498 0.6262; neighbours 4 O at 1.53 Å
P ×2 at 0.5971 0.7506 0.9693; neighbours 4 O at 1.53 Å
O ×2 at 0.9216 0.4085 0.2352; neighbours 1 Si at 1.64 Å, 2 Ca at 2.29–3.00 Å, 2 Nd at 2.38–3.17 Å
O ×2 at 0.9185 0.9113 0.2404; neighbours 1 P at 1.54 Å, 3 Ca at 2.33–2.94 Å
O ×2 at 0.6702 0.7504 0.1552; neighbours 1 P at 1.53 Å, 3 Ca at 2.38–2.76 Å
O ×1 at 0.5953 0.5000 0.1241; neighbours 1 Si at 1.64 Å, 1 Nd at 2.31 Å, 2 Ca at 2.42 Å
O ×1 at 0.5834 0.0000 0.1304; neighbours 1 Si at 1.64 Å, 3 Ca at 2.21–2.34 Å
O ×2 at 0.3393 0.5930 0.0991; neighbours 1 Si at 1.63 Å, 2 Ca at 2.34–2.75 Å, 1 Nd at 2.41 Å
O ×2 at 0.3190 0.0931 0.0872; neighbours 1 Si at 1.63 Å, 3 Ca at 2.29–2.88 Å
O ×1 at 0.8717 0.5000 0.4580; neighbours 1 Si at 1.61 Å, 3 Ca at 2.31–2.42 Å
O ×1 at 0.8766 0.0000 0.4501; neighbours 1 P at 1.55 Å, 3 Ca at 2.31–2.46 Å
O ×2 at 0.4940 0.7527 0.3404; neighbours 1 P at 1.52 Å, 3 Ca at 2.35–2.86 Å
O ×2 at 0.8399 0.7515 0.5114; neighbours 1 P at 1.53 Å, 3 Ca at 2.43–2.73 Å
O ×1 at 0.5334 0.5000 0.4199; neighbours 1 P at 1.54 Å, 1 Nd at 2.42 Å, 2 Ca at 2.48 Å
O ×1 at 0.5562 0.0000 0.4313; neighbours 1 P at 1.55 Å, 3 Ca at 2.30–2.42 Å
O ×2 at 0.2662 0.8421 0.3593; neighbours 1 P at 1.53 Å, 3 Ca at 2.33–2.69 Å
O ×2 at 0.2596 0.3367 0.3408; neighbours 1 P at 1.54 Å, 1 Nd at 2.38 Å, 2 Ca at 2.46–2.88 Å
O ×2 at 0.7467 0.4103 0.6650; neighbours 1 P at 1.53 Å, 3 Ca at 2.34–2.89 Å, 1 Nd at 3.32 Å
O ×2 at 0.7631 0.9115 0.6835; neighbours 1 P at 1.53 Å, 3 Ca at 2.32–3.06 Å
O ×2 at 0.4689 0.7458 0.5957; neighbours 1 P at 1.54 Å, 3 Ca at 2.35–2.49 Å
O ×1 at 0.1727 0.5000 0.4811; neighbours 1 Si at 1.62 Å, 2 Ca at 2.35 Å, 1 Nd at 2.56 Å
O ×1 at 0.1565 0.0000 0.4757; neighbours 1 P at 1.53 Å, 3 Ca at 2.44–2.61 Å
O ×1 at 0.5225 0.5000 0.6837; neighbours 1 P at 1.54 Å, 2 Ca at 2.43 Å, 1 Nd at 2.63 Å
O ×1 at 0.5230 0.0000 0.6802; neighbours 1 P at 1.54 Å, 3 Ca at 2.46–2.56 Å
O ×2 at 0.1195 0.7461 0.5295; neighbours 1 P at 1.54 Å, 3 Ca at 2.34–2.48 Å
O ×2 at 0.6513 0.8401 0.9116; neighbours 1 P at 1.53 Å, 3 Ca at 2.30–2.78 Å
O ×2 at 0.6563 0.3389 0.9142; neighbours 1 P at 1.54 Å, 1 Nd at 2.37 Å, 2 Ca at 2.48–2.83 Å
O ×2 at 0.4082 0.2517 0.8785; neighbours 1 P at 1.54 Å, 3 Ca at 2.35–2.47 Å
O ×1 at 0.3147 0.5000 0.8339; neighbours 1 Si at 1.61 Å, 3 Ca at 2.33–2.56 Å
O ×1 at 0.3174 0.0000 0.8319; neighbours 1 Si at 1.63 Å, 3 Ca at 2.35–2.48 Å
O ×2 at 0.0789 0.6620 0.7415; neighbours 1 P at 1.53 Å, 3 Ca at 2.33–2.79 Å
O ×2 at 0.0858 0.1592 0.7342; neighbours 1 P at 1.53 Å, 3 Ca at 2.28–2.69 Å
F ×2 at 0.9963 0.7526 0.9995; neighbours 3 Ca at 2.29 Å
F ×1 at 0.0010 0.5000 0.9863; neighbours 1 Ca at 2.34 Å, 2 Nd at 2.35–2.39 Å
Volume 1052.6 Å³ per formula unit, formation energy -3.401 eV/atom

CaNiF6
Space group R-3 (No. 148), 24 atoms in the conventional cell
Cell: a = 5.003 Å, c = 13.920 Å
Ca ×3 at 0.3333 0.6667 0.1667; neighbours 6 F at 2.28 Å
Ni ×3 at 0.6667 0.3333 0.3333; neighbours 6 F at 1.77 Å
F ×18 at 0.2978 0.0222 0.0738; neighbours 1 Ni at 1.77 Å, 1 Ca at 2.28 Å
Volume 100.6 Å³ per formula unit, formation energy -2.502 eV/atom
Same arrangement of atoms: LiAsF6, FeSnF6, HgSnF6, ZnNiF6